UCl5 polymorphs (calculated, ±4 kJ/mol)

a) P2_1/c, 174.0 Å³ per formula unit, relative energy 0.1 kJ/mol; a = 7.932 Å, b = 10.553 Å, c = 11.339 Å, β = 132.8 °
   U (0.277, 0.361, 0.831): 6 Cl at 2.45–2.70 Å
   Cl (0.681, 0.116, 0.639): 2 U at 2.70 Å
   Cl (0.906, 0.374, 0.552): 1 U at 2.46 Å
   Cl (0.698, 0.629, 0.650): 1 U at 2.45 Å
   Cl (0.913, 0.873, 0.566): 1 U at 2.46 Å
   Cl (0.505, 0.628, 0.250): 1 U at 2.46 Å
b) P-1, 174.8 Å³ per formula unit, relative energy 0.0 kJ/mol; a = 6.257 Å, b = 6.941 Å, c = 9.576 Å, α = 108.1 °, β = 90.7 °, γ = 116.1 °
   U (0.110, 0.222, 0.221): 6 Cl at 2.45–2.70 Å
   Cl (0.468, 0.595, 0.339): 1 U at 2.45 Å
   Cl (0.745, 0.814, 0.046): 2 U at 2.70 Å
   Cl (0.679, 0.989, 0.743): 1 U at 2.45 Å
   Cl (0.118, 0.598, 0.847): 1 U at 2.46 Å
   Cl (0.075, 0.806, 0.558): 1 U at 2.45 Å

---

Crystal structures (±5 kJ/mol per atom)

UClO5
Space group P2_1 (No. 4), 56 atoms in the conventional cell
Cell: a = 9.215 Å, b = 5.894 Å, c = 18.243 Å, β = 99.10 °
U ×2 at 0.2498 0.2610 0.0512; neighbours 6 O at 1.80–2.59 Å, 1 Cl at 2.95 Å
U ×2 at 0.7457 0.2039 0.5516; neighbours 6 O at 1.80–2.48 Å, 1 Cl at 3.65 Å
U ×2 at 0.1748 0.6888 0.9144; neighbours 7 O at 1.82–2.71 Å, 1 Cl at 3.71 Å
U ×2 at 0.6844 0.7699 0.4192; neighbours 7 O at 1.81–2.67 Å, 1 Cl at 3.71 Å
Cl ×2 at 0.9649 0.5946 0.2355; neighbours 1 O at 1.57 Å, 1 U at 3.71 Å
Cl ×2 at 0.4622 0.9430 0.7504; neighbours 1 O at 1.56 Å, 1 U at 3.71 Å
Cl ×2 at 0.5303 0.4127 0.8932; neighbours 1 O at 1.59 Å, 1 U at 2.95 Å
Cl ×2 at 0.9947 0.0965 0.3434; neighbours 1 O at 1.56 Å, 1 U at 3.65 Å
O ×2 at 0.1086 0.5642 0.0006; neighbours 2 U at 1.92–2.32 Å
O ×2 at 0.6179 0.8773 0.5076; neighbours 2 U at 1.92–2.33 Å
O ×2 at 0.3278 0.3983 0.9604; neighbours 2 U at 2.07–2.29 Å
O ×2 at 0.8361 0.0502 0.4704; neighbours 2 U at 2.02–2.27 Å
O ×2 at 0.1739 0.0177 0.9951; neighbours 2 U at 1.84–2.44 Å
O ×2 at 0.6625 0.4124 0.4816; neighbours 2 U at 1.85–2.42 Å
O ×2 at 0.3351 0.4523 0.1218; neighbours 1 U at 1.80 Å
O ×2 at 0.8319 0.0620 0.6347; neighbours 1 U at 1.80 Å
O ×2 at 0.9650 0.7387 0.8915; neighbours 2 U at 1.93–2.38 Å
O ×2 at 0.4746 0.7268 0.3951; neighbours 2 U at 1.93–2.39 Å
O ×2 at 0.3512 0.8247 0.9109; neighbours 1 U at 1.82 Å
O ×2 at 0.8598 0.6413 0.4108; neighbours 1 U at 1.81 Å
O ×2 at 0.3345 0.9517 0.1493; neighbours 1 Cl at 1.59 Å, 1 U at 2.59 Å
O ×2 at 0.8700 0.5640 0.5940; neighbours 1 Cl at 1.56 Å, 1 U at 2.48 Å
O ×2 at 0.1931 0.1410 0.2701; neighbours 1 O at 1.20 Å
O ×2 at 0.7120 0.6049 0.6782; neighbours 1 O at 1.20 Å
O ×2 at 0.1139 0.0950 0.8475; neighbours 1 Cl at 1.57 Å, 1 U at 2.71 Å
O ×2 at 0.6344 0.4144 0.3277; neighbours 1 Cl at 1.56 Å, 1 U at 2.67 Å
O ×2 at 0.1981 0.5933 0.8205; neighbours 1 U at 1.85 Å
O ×2 at 0.7061 0.8997 0.3293; neighbours 1 U at 1.85 Å
Volume 122.3 Å³ per formula unit, formation energy -946 kJ/mol

---

LiMn2OF3
Space group C2 (No. 5), 28 atoms in the conventional cell
Cell: a = 9.060 Å, b = 6.706 Å, c = 6.617 Å, β = 130.36 °
Li ×2 at 0.0000 0.3725 0.0000; neighbours 6 F at 1.85–2.18 Å
Li ×2 at 0.5000 0.8764 0.5000; neighbours 4 F at 2.08 Å, 2 O at 2.16 Å
Mn ×4 at 0.7503 0.1252 0.4982; neighbours 2 O at 2.04 Å, 4 F at 2.13–2.30 Å
Mn ×4 at 0.8685 0.8753 0.0684; neighbours 2 O at 2.02–2.29 Å, 5 F at 2.13–2.53 Å
O ×4 at 0.8077 0.8754 0.7166; neighbours 4 Mn at 2.02–2.29 Å, 1 Li at 2.16 Å
F ×4 at 0.7358 0.3759 0.7211; neighbours 1 Li at 1.85 Å, 3 Mn at 2.13–2.30 Å
F ×4 at 0.0537 0.1829 0.7878; neighbours 2 Li at 2.08–2.17 Å, 3 Mn at 2.13–2.53 Å
F ×4 at 0.4469 0.0683 0.2107; neighbours 2 Li at 2.09–2.18 Å, 3 Mn at 2.13–2.53 Å
Volume 76.6 Å³ per formula unit, formation energy -1818 kJ/mol

---

RbMg6Al
Space group Pmc2_1 (No. 26), 16 atoms in the conventional cell
Cell: a = 4.776 Å, b = 8.281 Å, c = 11.548 Å
Rb ×2 at 0.0000 0.2716 0.8974; neighbours 12 Mg at 3.45–4.17 Å, 1 Al at 3.66 Å, 2 Rb at 4.78 Å
Mg ×2 at 0.0000 0.8717 0.0869; neighbours 6 Mg at 3.03–3.17 Å, 1 Al at 3.22 Å, 2 Rb at 3.78–3.97 Å
Mg ×2 at 0.0000 0.4382 0.1716; neighbours 1 Al at 2.84 Å, 4 Mg at 2.99–3.05 Å, 2 Rb at 3.45–3.55 Å
Mg ×2 at 0.5000 0.9380 0.9319; neighbours 2 Al at 2.88 Å, 6 Mg at 2.95–3.22 Å, 2 Rb at 3.67 Å
Mg ×2 at 0.5000 0.6092 0.8325; neighbours 6 Mg at 2.95–3.30 Å, 2 Al at 3.11 Å, 2 Rb at 3.75 Å
Mg ×2 at 0.5000 0.1004 0.1629; neighbours 2 Al at 2.95 Å, 5 Mg at 2.99–3.17 Å, 2 Rb at 4.14 Å
Mg ×2 at 0.5000 0.3627 0.6084; neighbours 7 Mg at 2.99–3.30 Å, 2 Rb at 4.17 Å
Al ×2 at 0.0000 0.1529 0.3084; neighbours 8 Mg at 2.84–3.22 Å, 1 Rb at 3.66 Å
Volume 228.3 Å³ per formula unit, formation energy 151 kJ/mol

---

BaMn4AlO7
Space group P6_3mc (No. 186), 26 atoms in the conventional cell
Cell: a = 6.122 Å, c = 9.850 Å
Ba ×2 at 0.3333 0.6667 0.0184; neighbours 12 O at 2.87–3.20 Å
Mn ×6 at 0.1827 0.3654 0.6953; neighbours 4 O at 1.94–1.99 Å, 2 Mn at 2.77 Å
Mn ×2 at 0.0000 0.0000 0.9408; neighbours 4 O at 2.01–2.06 Å
Al ×2 at 0.3333 0.6667 0.3852; neighbours 6 O at 1.92–1.96 Å
O ×6 at 0.1827 0.3654 0.4936; neighbours 1 Al at 1.92 Å, 2 Mn at 1.99–2.01 Å, 2 Ba at 3.08 Å
O ×2 at 0.0000 0.0000 0.2316; neighbours 4 Mn at 1.97–2.06 Å
O ×6 at 0.5205 0.0410 0.7635; neighbours 2 Mn at 1.94 Å, 1 Al at 1.96 Å, 2 Ba at 2.87–3.20 Å
Volume 159.9 Å³ per formula unit, formation energy -2956 kJ/mol
Same arrangement of atoms: BaAlFe4O7

---

YInO3
Space group P6_3cm (No. 185), 30 atoms in the conventional cell
Cell: a = 6.255 Å, c = 12.210 Å
Y ×2 at 0.0000 0.0000 0.7715; neighbours 7 O at 2.27–2.42 Å
Y ×4 at 0.6667 0.3333 0.7360; neighbours 7 O at 2.31–2.53 Å
In ×6 at 0.0000 0.6666 0.5013; neighbours 5 O at 2.08–2.12 Å
O ×6 at 0.0000 0.6936 0.6722; neighbours 1 In at 2.09 Å, 3 Y at 2.27–2.31 Å
O ×6 at 0.0000 0.3615 0.8320; neighbours 1 In at 2.08 Å, 3 Y at 2.32–2.38 Å
O ×2 at 0.0000 0.0000 0.9700; neighbours 3 In at 2.12 Å, 1 Y at 2.42 Å
O ×4 at 0.6667 0.3333 0.5285; neighbours 3 In at 2.11 Å, 1 Y at 2.53 Å
Volume 69.0 Å³ per formula unit, formation energy -1428 kJ/mol
Same arrangement of atoms: ErGaO3, LuAlO3, LuMnO3, LiMnF3

---

Ta2O5
Space group P1 (No. 1), 77 atoms in the conventional cell
Cell: a = 3.784 Å, b = 6.274 Å, c = 40.358 Å, α = 91.58 °, β = 90.01 °, γ = 90.00 °
Ta: neighbours 6 to 7 O at 1.87–2.79 Å
O: neighbours 2 to 3 Ta at 1.87–2.79 Å
Volume 87.1 Å³ per formula unit, formation energy -2046 kJ/mol

---

B5SbO10
Space group P2_1/c (No. 14), 64 atoms in the conventional cell
Cell: a = 7.104 Å, b = 14.425 Å, c = 7.102 Å, β = 98.97 °
B ×4 at 0.8022 0.0427 0.5622; neighbours 3 O at 1.33–1.41 Å
B ×4 at 0.7629 0.7752 0.9629; neighbours 3 O at 1.33–1.40 Å
B ×4 at 0.7512 0.4984 0.7420; neighbours 3 O at 1.32–1.41 Å
B ×4 at 0.6775 0.6111 0.9732; neighbours 4 O at 1.45–1.48 Å
B ×4 at 0.5476 0.2636 0.0082; neighbours 3 O at 1.33–1.40 Å
Sb ×4 at 0.8608 0.1288 0.9519; neighbours 4 O at 1.85 Å
O ×4 at 0.8911 0.8462 0.9379; neighbours 1 B at 1.40 Å, 1 Sb at 1.85 Å
O ×4 at 0.8835 0.1077 0.6991; neighbours 1 B at 1.41 Å, 1 Sb at 1.85 Å
O ×4 at 0.8171 0.8119 0.5014; neighbours 2 B at 1.33–1.48 Å
O ×4 at 0.8295 0.4365 0.8780; neighbours 2 B at 1.37–1.39 Å
O ×4 at 0.7705 0.4788 0.5509; neighbours 1 B at 1.41 Å, 1 Sb at 1.86 Å
O ×4 at 0.7217 0.2375 0.9542; neighbours 1 B at 1.40 Å, 1 Sb at 1.85 Å
O ×4 at 0.7303 0.9627 0.6107; neighbours 2 B at 1.33–1.45 Å
O ×4 at 0.6678 0.5774 0.7762; neighbours 2 B at 1.32–1.47 Å
O ×4 at 0.5740 0.8027 0.9430; neighbours 2 B at 1.37–1.39 Å
O ×4 at 0.5116 0.3541 0.0045; neighbours 2 B at 1.33–1.47 Å
Volume 179.7 Å³ per formula unit, formation energy -3527 kJ/mol

---

CrN2
Space group Cc (No. 9), 96 atoms in the conventional cell
Cell: a = 10.280 Å, b = 23.455 Å, c = 7.391 Å, β = 133.36 °
Cr ×4 at 0.0049 0.3403 0.5164; neighbours 2 N at 1.64–1.88 Å, 2 Cr at 2.41–2.50 Å
Cr ×4 at 0.7301 0.3260 0.5067; neighbours 4 N at 1.65–2.13 Å
Cr ×4 at 0.0959 0.3048 0.9602; neighbours 4 N at 1.78–1.89 Å
Cr ×4 at 0.7057 0.3169 0.0992; neighbours 4 N at 1.85–2.12 Å, 1 Cr at 2.50 Å
Cr ×4 at 0.6361 0.4404 0.5052; neighbours 4 N at 1.82–1.87 Å
Cr ×4 at 0.1194 0.4425 0.5119; neighbours 4 N at 1.76–1.89 Å
Cr ×4 at 0.7394 0.4277 0.2397; neighbours 4 N at 1.63–2.17 Å
Cr ×4 at 0.0244 0.4107 0.7716; neighbours 3 N at 1.68–2.01 Å, 1 Cr at 2.41 Å
N ×4 at 0.1135 0.3655 0.4440; neighbours 2 Cr at 1.64–1.87 Å
N ×4 at 0.5813 0.3653 0.4739; neighbours 2 Cr at 1.65–1.82 Å
N ×4 at 0.1430 0.3778 0.0481; neighbours 2 Cr at 1.68–1.78 Å
N ×4 at 0.6269 0.3913 0.9830; neighbours 2 Cr at 1.63–1.87 Å
N ×4 at 0.1316 0.2231 0.7303; neighbours 1 N at 1.27 Å, 2 Cr at 1.85–1.92 Å
N ×4 at 0.5775 0.2264 0.2071; neighbours 1 N at 1.27 Å, 2 Cr at 1.88 Å
N ×4 at 0.9067 0.5205 0.7874; neighbours 1 N at 1.29 Å, 2 Cr at 1.82–1.93 Å
N ×4 at 0.8678 0.5307 0.2013; neighbours 1 N at 1.29 Å, 2 Cr at 1.87–1.90 Å
N ×4 at 0.3684 0.2146 0.3231; neighbours 1 N at 1.24 Å, 2 Cr at 1.86–1.96 Å
N ×4 at 0.3727 0.2447 0.6870; neighbours 1 N at 1.12 Å, 1 Cr at 1.98 Å
N ×4 at 0.1778 0.5298 0.2998; neighbours 1 N at 1.22 Å, 2 Cr at 1.89–2.01 Å
N ×4 at 0.5589 0.5310 0.7143; neighbours 1 N at 1.22 Å, 2 Cr at 1.83–1.98 Å
N ×4 at 0.9779 0.2222 0.2659; neighbours 1 N at 1.12 Å, 1 Cr at 2.12 Å
N ×4 at 0.7527 0.2490 0.6794; neighbours 1 N at 1.24 Å, 2 Cr at 1.80–2.13 Å
N ×4 at 0.5844 0.4950 0.6233; neighbours 1 N at 1.22 Å, 2 Cr at 1.82–2.17 Å
N ×4 at 0.2002 0.4893 0.4214; neighbours 1 N at 1.22 Å, 1 Cr at 1.76 Å
Volume 40.5 Å³ per formula unit, formation energy 123 kJ/mol

---

Bond lengths by coordination number

| bond | neighbours | average length, median (Å) | average length, middle 80% (Å) | crystals | example |
| --- | --- | --- | --- | --- | --- |
| U–Cl | 6 | 2.62 | 2.51–2.72 | 12 | Cs2UCl6 |

---

Co3U2O8 polymorphs (±7 meV/atom)

a) P1, 239.5 Å³ per formula unit, energy above the lowest 380 meV/atom
   U: 6 to 7 O at 1.80–3.18 Å
   Co: 3 to 4 O at 1.80–2.12 Å
   O: 0 to 3 Co at 1.80–2.12 Å, 1 to 2 U at 1.80–3.18 Å

b) Pnnm, 159.6 Å³ per formula unit, energy above the lowest 0 meV/atom
   O: 2 to 3 Co at 1.92–2.33 Å, 1 to 2 U at 1.98–2.28 Å
   Co: 6 O at 1.92–2.33 Å
   U: 6 O at 1.98–2.28 Å

c) Pmn2_1, 163.9 Å³ per formula unit, energy above the lowest 83 meV/atom
   U: 6 to 7 O at 1.99–3.14 Å
   Co: 6 O at 1.93–2.35 Å
   O: 2 to 3 Co at 1.93–2.35 Å, 1 to 2 U at 1.99–3.14 Å

---

UCo2P2 polymorphs (±3 kJ/mol)

a) P4/nmm, 75.6 Å³ per formula unit, energy above the lowest 424.8 kJ/mol; a = 4.299 Å, c = 8.180 Å; origin choice 2
   U (0.250, 0.250, 0.755): 9 Co at 2.94–3.17 Å, 9 P at 2.96–3.27 Å, 4 U at 4.30 Å
   Co (0.250, 0.250, 0.136): 1 P at 2.11 Å, 4 Co at 2.42 Å, 5 U at 3.12–3.17 Å
   Co (0.750, 0.250, 0.000): 8 Co at 2.42–3.04 Å, 4 U at 2.94 Å
   P (0.750, 0.250, 0.500): 4 P at 2.32 Å, 4 U at 3.00 Å
   P (0.750, 0.750, 0.607): 1 Co at 2.11 Å, 4 P at 2.32 Å, 5 U at 2.96–3.27 Å

b) P4/nmm, 69.2 Å³ per formula unit, energy above the lowest 0.0 kJ/mol; a = 3.941 Å, c = 8.916 Å; origin choice 2
   U (0.750, 0.750, 0.247): 9 P at 2.96–3.47 Å, 9 Co at 2.99–3.20 Å, 4 U at 3.94 Å
   Co (0.250, 0.250, 0.112): 5 P at 2.21–2.25 Å, 5 U at 3.04–3.20 Å, 4 Co at 3.43 Å
   Co (0.250, 0.750, 0.500): 4 P at 2.31 Å, 4 Co at 2.79 Å, 4 U at 2.99 Å
   P (0.250, 0.250, 0.364): 5 Co at 2.25–2.31 Å, 5 U at 2.97–3.47 Å
   P (0.750, 0.250, 0.000): 4 Co at 2.21 Å, 4 U at 2.96 Å

---

Crystal structure (±0.07 eV per atom)

UCoSi2
Space group Cmcm (No. 63), 16 atoms in the conventional cell
Cell: a = 3.947 Å, b = 16.144 Å, c = 3.968 Å
U ×4 at 0.0000 0.8934 0.7500; neighbours 10 Si at 3.00–3.07 Å, 5 Co at 3.02–3.49 Å, 6 U at 3.95–3.97 Å
Co ×4 at 0.0000 0.6771 0.7500; neighbours 5 Si at 2.22–2.31 Å, 5 U at 3.02–3.49 Å
Si ×4 at 0.0000 0.5395 0.7500; neighbours 1 Co at 2.22 Å, 2 Si at 2.36 Å, 6 U at 3.00–3.07 Å
Si ×4 at 0.5000 0.7500 0.7500; neighbours 4 Co at 2.30 Å, 4 U at 3.04 Å
Volume 63.2 Å³ per formula unit, formation energy -2.57 eV per formula unit

---

UCoSi polymorphs (±1.9 kJ/mol)

1) Pnma, 48.2 Å³ per formula unit, relative energy 0.0 kJ/mol
   Si: 4 Co at 2.38–2.50 Å, 6 U at 2.93–2.99 Å
   Co: 4 Si at 2.38–2.50 Å, 6 U at 2.79–3.22 Å, 2 Co at 3.39 Å
   U: 6 Co at 2.79–3.22 Å, 6 Si at 2.93–2.99 Å, 8 U at 3.23–4.77 Å

2) P6_3/mmc, 50.5 Å³ per formula unit, relative energy 12.0 kJ/mol
   U: 6 Co at 2.94 Å, 6 Si at 2.94 Å, 8 U at 3.53–4.06 Å
   Co: 3 Si at 2.35 Å, 6 U at 2.94 Å
   Si: 3 Co at 2.35 Å, 6 U at 2.94 Å

---

Crystal structure (±1.5 kcal/mol per atom)

### UCrC2
Space group Pnma (No. 62), 16 atoms in the conventional cell
Cell: a = 5.472 Å, b = 3.178 Å, c = 10.590 Å
U ×4 at 0.5827 0.2500 0.8578
Cr ×4 at 0.9210 0.2500 0.0983
C ×4 at 0.6639 0.2500 0.2465
C ×4 at 0.2319 0.2500 0.9903
Volume 46.0 Å³ per formula unit, formation energy -31 kcal/mol

---

UCrC2 polymorphs (±7 meV/atom)

1) Pnma, 50.6 Å³ per formula unit, relative energy 285 meV/atom; a = 5.238 Å, b = 3.652 Å, c = 10.590 Å
   U (0.116, 0.750, 0.362): 6 C at 2.31–2.71 Å, 7 Cr at 2.82–3.44 Å, 6 U at 3.54–3.65 Å
   Cr (0.096, 0.250, 0.087): 5 C at 1.93–2.15 Å, 2 Cr at 2.79 Å, 7 U at 2.82–3.44 Å
   C (0.737, 0.750, 0.493): 1 C at 1.55 Å, 3 Cr at 2.01–2.15 Å, 3 U at 2.42–2.51 Å
   C (0.633, 0.750, 0.356): 1 C at 1.55 Å, 2 Cr at 1.93 Å, 3 U at 2.31–2.71 Å
2) Pnma, 46.0 Å³ per formula unit, relative energy 0 meV/atom; a = 5.472 Å, b = 3.178 Å, c = 10.590 Å
   U (0.583, 0.250, 0.858): 7 C at 2.36–2.48 Å, 7 Cr at 3.15–3.22 Å, 10 U at 3.18–4.77 Å
   Cr (0.921, 0.250, 0.098): 5 C at 2.03–2.11 Å, 4 Cr at 2.76–3.18 Å, 7 U at 3.15–3.22 Å
   C (0.664, 0.250, 0.247): 2 Cr at 2.11 Å, 4 U at 2.36–2.42 Å
   C (0.232, 0.250, 0.990): 3 Cr at 2.03–2.05 Å, 3 U at 2.38–2.48 Å

---

ACrUO6 (P2_1/c), A = K, Rb and Cs (±0.04 eV per atom)

| compound | a (Å) | b (Å) | c (Å) | β (°) | volume per formula unit (Å³) | A–O distance (Å) | formation energy (eV per formula unit) |
| --- | --- | --- | --- | --- | --- | --- | --- |
| KCrUO6 | 6.516 | 8.325 | 10.357 | 104.8 | 135.8 | 2.68 | -23.77 |
| RbCrUO6 | 6.839 | 8.332 | 10.403 | 106.1 | 142.3 | 2.82 | -23.88 |
| CsCrUO6 | 7.247 | 8.354 | 10.457 | 106.5 | 151.8 | 2.97 | -24.03 |